# Crystal structures (computed, from a machine-learned potential, ±5 kJ/mol per atom)

ZnV8O24
Space group P1 (No. 1), 66 atoms in the conventional cell
Cell: a = 8.014 Å, b = 10.327 Å, c = 10.669 Å, α = 86.27 °, β = 89.98 °, γ = 84.05 °
V: neighbours 4 to 6 O at 1.57–2.62 Å
Zn: neighbours 4 O at 1.81–2.32 Å
O: neighbours 0 to 4 V at 1.57–2.62 Å, 0 to 1 Zn at 1.81–2.32 Å, 0 to 1 O at 1.21 Å
Volume 438.2 Å³ per formula unit, formation energy -6364 kJ/mol

NiH12SO10
Space group P4_12_12 (No. 92), 96 atoms in the conventional cell
Cell: a = 6.743 Å, c = 18.129 Å
Ni ×4 at 0.7871 0.2129 0.2500; neighbours 6 O at 2.01–2.07 Å
H ×8 at 0.9289 0.3557 0.5465; neighbours 1 O at 0.97 Å
H ×8 at 0.0087 0.4697 0.1844; neighbours 1 O at 0.98 Å
H ×8 at 0.0774 0.1472 0.7082; neighbours 1 O at 0.97 Å
H ×8 at 0.2239 0.5139 0.3838; neighbours 1 O at 0.98 Å
H ×8 at 0.0815 0.2509 0.3465; neighbours 1 O at 0.97 Å
H ×8 at 0.0364 0.8745 0.0598; neighbours 1 O at 0.98 Å
S ×4 at 0.2077 0.2077 0.0000; neighbours 4 O at 1.47 Å
O ×8 at 0.7557 0.4724 0.3080; neighbours 2 H at 0.97 Å, 1 Ni at 2.05 Å
O ×8 at 0.3607 0.9293 0.8352; neighbours 2 H at 0.98 Å, 1 Ni at 2.07 Å
O ×8 at 0.6773 0.4530 0.0523; neighbours 2 H at 0.97 Å, 1 Ni at 2.01 Å
O ×8 at 0.3851 0.6228 0.1835; neighbours 1 S at 1.47 Å
O ×8 at 0.6715 0.0761 0.7528; neighbours 1 S at 1.48 Å
Volume 206.1 Å³ per formula unit, formation energy -2883 kJ/mol

MgFe2S4
Space group Imma (No. 74), 28 atoms in the conventional cell
Cell: a = 6.945 Å, b = 7.171 Å, c = 9.831 Å
Mg ×4 at 0.0000 0.0000 0.0000; neighbours 6 S at 2.50–2.53 Å
Fe ×4 at 0.7500 0.7500 0.7500; neighbours 6 S at 2.35 Å
Fe ×4 at 0.0000 0.5000 0.5000; neighbours 6 S at 2.43–2.47 Å
S ×8 at 0.5000 0.4707 0.2463; neighbours 3 Fe at 2.35–2.43 Å, 1 Mg at 2.50 Å
S ×8 at 0.2566 0.2500 0.0109; neighbours 3 Fe at 2.35–2.47 Å, 2 Mg at 2.53 Å
Volume 122.4 Å³ per formula unit, formation energy -476 kJ/mol

Li2CuInCl6
Space group Fm-3m (No. 225), 40 atoms in the conventional cell
Cell: a = 9.892 Å
Li ×8 at 0.2500 0.7500 0.2500
In ×4 at 0.5000 0.0000 0.5000; neighbours 6 Cl at 2.48 Å
Cu ×4 at 0.5000 0.0000 0.0000; neighbours 6 Cl at 2.47 Å
Cl ×24 at 0.7508 0.5000 0.0000; neighbours 1 Cu at 2.47 Å, 1 In at 2.48 Å
Volume 242.0 Å³ per formula unit, formation energy -1205 kJ/mol

KMg6Bi
Space group P1 (No. 1), 8 atoms in the conventional cell
Cell: a = 4.927 Å, b = 6.351 Å, c = 7.264 Å, α = 81.26 °, β = 89.82 °, γ = 89.91 °
K ×1 at 0.0009 0.1626 0.5239; neighbours 12 Mg at 3.54–4.13 Å, 2 Bi at 3.54 Å, 2 K at 4.93 Å
Mg ×1 at 0.0010 0.7019 0.2235; neighbours 6 Mg at 3.05–3.45 Å, 2 Bi at 3.06 Å, 2 K at 3.77–3.91 Å
Mg ×1 at 0.9985 0.1593 0.0226; neighbours 6 Mg at 3.03–3.30 Å, 2 Bi at 3.37–3.40 Å, 2 K at 3.62–3.64 Å
Mg ×1 at 0.9992 0.6331 0.7615; neighbours 8 Mg at 3.03–3.45 Å, 2 K at 3.54–3.67 Å
Mg ×1 at 0.4990 0.8532 0.9345; neighbours 9 Mg at 3.15–3.41 Å, 1 Bi at 3.19 Å, 2 K at 4.13 Å
Mg ×1 at 0.4989 0.3513 0.8199; neighbours 1 Bi at 2.98 Å, 7 Mg at 3.03–3.41 Å, 2 K at 3.59 Å
Mg ×1 at 0.5005 0.7219 0.4969; neighbours 1 Bi at 3.01 Å, 6 Mg at 3.06–3.41 Å, 2 K at 3.75 Å
Bi ×1 at 0.5020 0.4167 0.2173; neighbours 7 Mg at 2.98–3.40 Å, 2 K at 3.54 Å
Volume 224.6 Å³ per formula unit, formation energy 22 kJ/mol

RbBr
Space group Fm-3m (No. 225), 8 atoms in the conventional cell
Cell: a = 6.820 Å
Rb ×4 at 0.5000 0.5000 0.0000; neighbours 6 Br at 3.41 Å
Br ×4 at 0.5000 0.0000 0.0000; neighbours 6 Rb at 3.41 Å
Volume 79.3 Å³ per formula unit, formation energy -389 kJ/mol

RuClF8
Space group Pcca (No. 54), 80 atoms in the conventional cell
Cell: a = 19.476 Å, b = 5.593 Å, c = 10.419 Å
Ru ×8 at 0.3759 0.1139 0.5253; neighbours 6 F at 1.82–1.90 Å
Cl ×4 at 0.2500 0.5000 0.7445; neighbours 2 F at 1.57 Å
Cl ×4 at 0.0000 0.4088 0.2500; neighbours 2 F at 1.57 Å
F ×8 at 0.9472 0.4036 0.8027; neighbours 1 Cl at 1.57 Å
F ×8 at 0.8009 0.3892 0.1552; neighbours 1 Cl at 1.57 Å
F ×8 at 0.5681 0.1205 0.5369; neighbours 1 Ru at 1.82 Å
F ×8 at 0.4325 0.3480 0.4588; neighbours 1 Ru at 1.85 Å
F ×8 at 0.3195 0.3610 0.5928; neighbours 1 Ru at 1.90 Å
F ×8 at 0.6802 0.1120 0.4015; neighbours 1 Ru at 1.84 Å
F ×8 at 0.4273 0.1277 0.6801; neighbours 1 Ru at 1.90 Å
F ×8 at 0.3242 0.1136 0.3782; neighbours 1 Ru at 1.83 Å
Volume 141.9 Å³ per formula unit, formation energy -1165 kJ/mol

NaCaMg14
Space group Amm2 (No. 38), 32 atoms in the conventional cell
Cell: a = 10.529 Å, b = 6.481 Å, c = 11.424 Å
Na ×2 at 0.5000 0.0000 0.6663; neighbours 10 Mg at 3.23–3.34 Å, 2 Ca at 3.24 Å
Ca ×2 at 0.5000 0.5000 0.6678; neighbours 2 Na at 3.24 Å, 10 Mg at 3.27–3.35 Å
Mg ×2 at 0.0000 0.5000 0.6683; neighbours 12 Mg at 3.15–3.30 Å
Mg ×2 at 0.0000 0.0000 0.6688; neighbours 12 Mg at 3.15–3.32 Å
Mg ×4 at 0.5000 0.7541 0.4202; neighbours 8 Mg at 3.19–3.31 Å, 2 Na at 3.23–3.34 Å, 2 Ca at 3.27–3.29 Å
Mg ×4 at 0.0000 0.7485 0.4156; neighbours 12 Mg at 3.14–3.32 Å
Mg ×8 at 0.2381 0.7505 0.5805; neighbours 10 Mg at 3.14–3.32 Å, 1 Na at 3.34 Å, 1 Ca at 3.35 Å
Mg ×4 at 0.2440 0.0000 0.3344; neighbours 11 Mg at 3.18–3.32 Å, 1 Ca at 3.30 Å
Mg ×4 at 0.2511 0.5000 0.3333; neighbours 11 Mg at 3.24–3.31 Å, 1 Na at 3.24 Å
Volume 389.8 Å³ per formula unit, formation energy 61 kJ/mol